# Crystal structures (computed, machine-learned potential, ±0.05 eV/atom)

### PrDyZn2
Space group Fm-3m (No. 225), 16 atoms in the conventional cell
Cell: a = 7.202 Å
Pr ×4; neighbours 8 Zn at 3.12 Å, 6 Dy at 3.60 Å
Dy ×4; neighbours 8 Zn at 3.12 Å, 6 Pr at 3.60 Å
Zn ×8; neighbours 4 Dy at 3.12 Å, 4 Pr at 3.12 Å
Volume 93.4 Å³ per formula unit, formation energy -0.347 eV/atom
Same arrangement of atoms: PmEuPt2, MgLaHg2, HoLuAl2, DyAu2Sn

### V2O5
Space group C2/m (No. 12), 14 atoms in the conventional cell
Cell: a = 15.636 Å, b = 3.733 Å, c = 3.733 Å, β = 102.89 °
V ×4; neighbours 5 O at 1.57–2.01 Å
O ×4; neighbours 1 V at 1.57 Å
O ×4; neighbours 4 V at 2.01 Å
O ×2
Volume 106.2 Å³ per formula unit, formation energy -1.681 eV/atom

### Na2La3Ta5Si6S6O48
Space group P1 (No. 1), 210 atoms in the conventional cell
Cell: a = 8.682 Å, b = 15.098 Å, c = 23.524 Å, α = 90.13 °, β = 90.03 °, γ = 90.97 °
Na: neighbours 4 to 6 O at 2.26–3.02 Å
La: neighbours 6 to 9 O at 2.19–3.40 Å
Ta: neighbours 6 O at 1.80–2.51 Å
Si: neighbours 4 O at 1.55–1.70 Å
S: neighbours 4 O at 1.41–1.54 Å
O: neighbours 0 to 1 Si at 1.55–1.70 Å, 0 to 2 La at 2.19–3.40 Å, 0 to 1 Na at 2.26–3.02 Å, 0 to 1 S at 1.41–1.54 Å, 0 to 1 Ta at 1.80–2.51 Å
Volume 1027.7 Å³ per formula unit, formation energy -2.590 eV/atom

### CeNb3O9
Space group P-1 (No. 2), 52 atoms in the conventional cell
Cell: a = 5.514 Å, b = 9.564 Å, c = 13.524 Å, α = 90.10 °, β = 90.05 °, γ = 90.70 °
Ce ×2; neighbours 12 O at 2.40–3.13 Å
Ce ×2; neighbours 12 O at 2.39–3.13 Å
Nb ×2; neighbours 6 O at 1.82–2.20 Å
Nb ×2; neighbours 6 O at 1.85–2.12 Å
Nb ×2; neighbours 6 O at 1.87–2.08 Å
Nb ×2; neighbours 6 O at 1.87–2.11 Å
Nb ×2; neighbours 6 O at 1.85–2.15 Å
Nb ×2; neighbours 6 O at 1.84–2.13 Å
O ×2; neighbours 2 Nb at 1.90–2.08 Å, 2 Ce at 2.74–2.87 Å
O ×2; neighbours 2 Nb at 2.05–2.20 Å, 3 Ce at 2.40–3.13 Å
O ×2; neighbours 2 Nb at 2.08–2.12 Å, 3 Ce at 2.39–3.13 Å
O ×2; neighbours 2 Nb at 1.85–2.08 Å, 1 Ce at 2.70 Å
O ×2; neighbours 2 Nb at 1.87–2.00 Å, 1 Ce at 2.77 Å
O ×2; neighbours 2 Nb at 1.88–2.12 Å, 2 Ce at 2.76–2.80 Å
O ×2; neighbours 2 Nb at 1.97–2.15 Å, 2 Ce at 2.48–2.54 Å
O ×2; neighbours 2 Nb at 1.85–2.11 Å, 1 Ce at 2.54 Å
O ×2; neighbours 2 Nb at 1.89–2.04 Å, 1 Ce at 2.49 Å
O ×2; neighbours 2 Nb at 1.90–2.06 Å, 1 Ce at 2.47 Å
O ×2; neighbours 2 Nb at 1.99–2.13 Å, 2 Ce at 2.48–2.51 Å
O ×2; neighbours 2 Nb at 1.90–2.02 Å, 1 Ce at 2.54 Å
O ×2; neighbours 2 Nb at 1.91–2.06 Å, 2 Ce at 2.71–2.92 Å
O ×2; neighbours 2 Nb at 1.91–1.96 Å, 1 Ce at 2.71 Å
O ×2; neighbours 2 Nb at 1.84–2.06 Å, 1 Ce at 2.88 Å
O ×2; neighbours 2 Nb at 1.87–1.93 Å
O ×2; neighbours 2 Nb at 1.87–1.94 Å
O ×2; neighbours 2 Nb at 1.82–2.01 Å
Volume 178.3 Å³ per formula unit, formation energy -3.076 eV/atom

### Li2FeS2
Space group Immm (No. 71), 10 atoms in the conventional cell
Cell: a = 3.534 Å, b = 4.451 Å, c = 11.875 Å
Li ×4; neighbours 4 S at 2.40–2.46 Å
Fe ×2; neighbours 4 S at 2.42 Å
S ×4; neighbours 4 Li at 2.40–2.46 Å, 2 Fe at 2.42 Å
Volume 93.4 Å³ per formula unit, formation energy -1.003 eV/atom

### Na4BrCl3O12
Space group R3 (No. 146), 60 atoms in the conventional cell
Cell: a = 9.293 Å, c = 11.232 Å
Na ×3; neighbours 6 O at 2.42–2.45 Å, 3 Cl at 3.30 Å
Na ×9; neighbours 6 O at 2.35–2.52 Å, 3 Cl at 3.34–3.49 Å
Br ×3; neighbours 3 O at 1.65 Å
Cl ×9; neighbours 3 O at 1.48 Å, 4 Na at 3.30–3.49 Å
O ×9; neighbours 1 Br at 1.65 Å, 2 Na at 2.35–2.42 Å
O ×9; neighbours 1 Cl at 1.49 Å, 2 Na at 2.42–2.52 Å
O ×9; neighbours 1 Cl at 1.48 Å, 2 Na at 2.43–2.45 Å
O ×9; neighbours 1 Cl at 1.48 Å, 2 Na at 2.38–2.47 Å
Volume 280.0 Å³ per formula unit, formation energy -0.756 eV/atom

* * *

### MgMn4Si8O22
Space group P1 (No. 1), 35 atoms in the conventional cell
Cell: a = 6.897 Å, b = 7.479 Å, c = 8.685 Å, α = 101.58 °, β = 102.69 °, γ = 106.29 °
Mg ×1 at 0.7033 0.2562 0.9516; neighbours 6 O at 1.94–2.40 Å
Mn ×1 at 0.1483 0.3626 0.6212; neighbours 6 O at 1.96–2.67 Å
Mn ×1 at 0.6542 0.3918 0.5952; neighbours 6 O at 1.86–2.66 Å
Mn ×1 at 0.3607 0.6280 0.4034; neighbours 5 O at 1.81–2.11 Å
Mn ×1 at 0.8607 0.6544 0.3753; neighbours 5 O at 2.07–2.30 Å
Si ×1 at 0.7793 0.6389 0.9704; neighbours 4 O at 1.59–1.65 Å
Si ×1 at 0.0478 0.7982 0.7784; neighbours 4 O at 1.60–1.63 Å
Si ×1 at 0.4892 0.7978 0.7917; neighbours 4 O at 1.58–1.67 Å
Si ×1 at 0.2448 0.0201 0.3877; neighbours 4 O at 1.59–1.65 Å
Si ×1 at 0.7728 0.9946 0.6201; neighbours 4 O at 1.59–1.69 Å
Si ×1 at 0.5221 0.2082 0.2169; neighbours 4 O at 1.59–1.63 Å
Si ×1 at 0.9752 0.2184 0.2282; neighbours 4 O at 1.61–1.64 Å
Si ×1 at 0.2468 0.3857 0.0316; neighbours 4 O at 1.55–1.69 Å
O ×1 at 0.2039 0.4238 0.8601; neighbours 1 Si at 1.55 Å, 1 Mn at 1.96 Å
O ×1 at 0.6144 0.7566 0.9518; neighbours 2 Si at 1.60–1.62 Å
O ×1 at 0.6887 0.4353 0.8201; neighbours 1 Si at 1.65 Å, 1 Mn at 1.86 Å, 1 Mg at 1.94 Å
O ×1 at 0.9869 0.7810 0.9445; neighbours 2 Si at 1.61 Å
O ×1 at 0.2994 0.8615 0.8280; neighbours 2 Si at 1.58 Å
O ×1 at 0.6409 0.9979 0.7622; neighbours 2 Si at 1.67 Å, 1 Mg at 2.14 Å
O ×1 at 0.4217 0.6181 0.6308; neighbours 1 Si at 1.61 Å, 3 Mn at 1.95–2.66 Å
O ×1 at 0.3652 0.2126 0.5438; neighbours 1 Si at 1.63 Å, 2 Mn at 1.96–2.24 Å
O ×1 at 0.8190 0.1951 0.5743; neighbours 1 Si at 1.59 Å, 2 Mn at 2.10–2.16 Å
O ×1 at 0.9931 0.9727 0.7131; neighbours 2 Si at 1.63 Å
O ×1 at 0.9213 0.5990 0.6301; neighbours 1 Si at 1.63 Å, 3 Mn at 1.96–2.67 Å
O ×1 at 0.0952 0.4155 0.3746; neighbours 1 Si at 1.61 Å, 2 Mn at 1.99–2.23 Å
O ×1 at 0.0221 0.0410 0.2889; neighbours 2 Si at 1.61–1.65 Å
O ×1 at 0.1865 0.8182 0.4308; neighbours 1 Si at 1.59 Å, 2 Mn at 2.11 Å
O ×1 at 0.6503 0.8046 0.4642; neighbours 1 Si at 1.62 Å, 2 Mn at 1.95–2.24 Å
O ×1 at 0.6056 0.3984 0.3716; neighbours 1 Si at 1.61 Å, 2 Mn at 1.91–2.20 Å
O ×1 at 0.3851 0.0250 0.2593; neighbours 2 Si at 1.59–1.63 Å
O ×1 at 0.7187 0.1630 0.1614; neighbours 2 Si at 1.63 Å, 1 Mg at 2.07 Å
O ×1 at 0.0221 0.2457 0.0559; neighbours 2 Si at 1.64–1.69 Å, 1 Mg at 2.22 Å
O ×1 at 0.3411 0.5737 0.1868; neighbours 1 Si at 1.60 Å, 1 Mn at 1.81 Å
O ×1 at 0.4049 0.2514 0.0512; neighbours 2 Si at 1.63–1.68 Å, 1 Mg at 2.40 Å
O ×1 at 0.8085 0.5554 0.1249; neighbours 1 Si at 1.59 Å, 1 Mn at 2.07 Å, 1 Mg at 2.25 Å
Volume 402.8 Å³ per formula unit, formation energy -2.848 eV/atom

### TaNF6
Space group P1 (No. 1), 8 atoms in the conventional cell
Cell: a = 4.778 Å, b = 4.810 Å, c = 5.786 Å, α = 79.78 °, β = 84.21 °, γ = 79.08 °
Ta ×1 at 0.9782 0.9659 0.0597; neighbours 5 F at 1.82–1.87 Å
N ×1 at 0.3888 0.4116 0.5268; neighbours 1 F at 1.33 Å
F ×1 at 0.7584 0.9702 0.8123; neighbours 1 Ta at 1.85 Å
F ×1 at 0.8138 0.3508 0.0557; neighbours 1 Ta at 1.87 Å
F ×1 at 0.1884 0.2598 0.6241; neighbours 1 N at 1.33 Å
F ×1 at 0.2975 0.0728 0.1599; neighbours 1 Ta at 1.87 Å
F ×1 at 0.2454 0.6922 0.9308; neighbours 1 Ta at 1.85 Å
F ×1 at 0.8294 0.7766 0.3307; neighbours 1 Ta at 1.82 Å
Volume 128.2 Å³ per formula unit, formation energy -2.109 eV/atom

### Rb3YbV2O8
Space group P-3m1 (No. 164), 14 atoms in the conventional cell
Cell: a = 5.937 Å, c = 7.759 Å
Rb ×2 at 0.3333 0.6667 0.1936; neighbours 10 O at 2.71–3.25 Å
Rb ×1 at 0.0000 0.0000 0.5000; neighbours 12 O at 3.14–3.44 Å
Yb ×1 at 0.0000 0.0000 0.0000; neighbours 6 O at 2.22 Å
V ×2 at 0.3333 0.6667 0.7558; neighbours 4 O at 1.65–1.74 Å
O ×2 at 0.3333 0.6667 0.5433; neighbours 1 V at 1.65 Å, 4 Rb at 2.71–3.44 Å
O ×6 at 0.1741 0.8259 0.8316; neighbours 1 V at 1.74 Å, 1 Yb at 2.22 Å, 4 Rb at 2.98–3.25 Å
Volume 236.9 Å³ per formula unit, formation energy -2.695 eV/atom
Same arrangement of atoms: K3YV2O8, Rb3HoV2O8

### HoTiCo11
Space group Imm2 (No. 44), 26 atoms in the conventional cell
Cell: a = 4.660 Å, b = 8.330 Å, c = 8.306 Å
Ho ×2 at 0.5000 0.5000 0.5061; neighbours 19 Co at 2.88–3.21 Å, 1 Ti at 3.12 Å, 2 Ho at 4.66 Å
Ti ×2 at 0.5000 0.5000 0.1302; neighbours 13 Co at 2.30–2.83 Å, 1 Ho at 3.12 Å
Co ×2 at 0.0000 0.5000 0.7267; neighbours 10 Co at 2.38–2.61 Å, 2 Ho at 2.96 Å
Co ×2 at 0.0000 0.5000 0.2796; neighbours 8 Co at 2.41–2.62 Å, 2 Ti at 2.64 Å, 2 Ho at 2.99 Å
Co ×4 at 0.5000 0.7831 0.9997; neighbours 9 Co at 2.38–2.65 Å, 1 Ti at 2.60 Å, 2 Ho at 2.95 Å
Co ×8 at 0.7481 0.7472 0.7518; neighbours 9 Co at 2.31–2.57 Å, 1 Ti at 2.61 Å, 2 Ho at 3.12–3.21 Å
Co ×2 at 0.5000 0.5000 0.8530; neighbours 1 Ti at 2.30 Å, 12 Co at 2.51–2.88 Å, 1 Ho at 2.88 Å
Co ×4 at 0.0000 0.3580 0.9986; neighbours 11 Co at 2.37–2.88 Å, 2 Ti at 2.83 Å, 1 Ho at 2.98 Å
Volume 161.2 Å³ per formula unit, formation energy -0.131 eV/atom

### AgTl3
Space group I4/mmm (No. 139), 8 atoms in the conventional cell
Cell: a = 4.614 Å, c = 9.123 Å
Tl ×4 at 0.5000 0.0000 0.7500; neighbours 4 Ag at 3.24 Å, 8 Tl at 3.24–3.26 Å
Tl ×2 at 0.5000 0.5000 0.0000; neighbours 8 Tl at 3.24 Å, 4 Ag at 3.26 Å
Ag ×2 at 0.5000 0.5000 0.5000; neighbours 12 Tl at 3.24–3.26 Å
Volume 97.1 Å³ per formula unit, formation energy 0.109 eV/atom
Same arrangement of atoms: NaCa3, PdPt3, PmDy3, Pr3Eu

### EuGa2Se4
Space group Cccm (No. 66), 28 atoms in the conventional cell
Cell: a = 6.253 Å, b = 10.721 Å, c = 10.782 Å
Eu ×4 at 0.5000 0.0000 0.7500; neighbours 8 Se at 3.18–3.22 Å
Ga ×8 at 0.5015 0.7380 0.5000; neighbours 4 Se at 2.39–2.45 Å
Se ×8 at 0.2667 0.9207 0.5000; neighbours 2 Ga at 2.39–2.45 Å, 2 Eu at 3.18 Å
Se ×8 at 0.7500 0.2500 0.8288; neighbours 2 Ga at 2.42 Å, 2 Eu at 3.22 Å
Volume 180.7 Å³ per formula unit, formation energy -1.257 eV/atom